Relaxed crystal structure (computed, ±0.03 eV per atom)

### LiMnF3
Space group P-1 (No. 2), 30 atoms in the conventional cell
Cell: a = 6.960 Å, b = 7.060 Å, c = 7.803 Å, α = 84.26 °, β = 76.64 °, γ = 89.70 °
Li ×2 at 0.7437 0.5540 0.0891; neighbours 4 F at 1.83 Å
Li ×2 at 0.4159 0.7685 0.3286; neighbours 4 F at 1.76–1.95 Å
Li ×2 at 0.9281 0.7538 0.3354; neighbours 4 F at 1.75–1.97 Å
Mn ×2 at 0.2362 0.9543 0.0448; neighbours 7 F at 2.06–2.30 Å
Mn ×2 at 0.4349 0.2684 0.2610; neighbours 6 F at 2.03–2.27 Å
Mn ×2 at 0.9200 0.2460 0.2924; neighbours 6 F at 2.03–2.32 Å
F ×2 at 0.2175 0.2494 0.0886; neighbours 1 Li at 1.84 Å, 3 Mn at 2.14–2.30 Å
F ×2 at 0.7402 0.2966 0.0763; neighbours 1 Li at 1.83 Å, 3 Mn at 2.08–2.32 Å
F ×2 at 0.5016 0.9963 0.1673; neighbours 1 Li at 1.95 Å, 3 Mn at 2.13–2.30 Å
F ×2 at 0.4896 0.5541 0.2223; neighbours 2 Li at 1.81–1.83 Å, 1 Mn at 2.03 Å
F ×2 at 0.1779 0.8191 0.2978; neighbours 2 Li at 1.75 Å, 1 Mn at 2.06 Å
F ×2 at 0.9027 0.5335 0.2462; neighbours 2 Li at 1.79–1.83 Å, 1 Mn at 2.03 Å
F ×2 at 0.9083 0.9841 0.1763; neighbours 1 Li at 1.97 Å, 3 Mn at 2.15–2.29 Å
F ×2 at 0.1532 0.2349 0.4266; neighbours 1 Li at 1.82 Å, 2 Mn at 2.08–2.12 Å
F ×2 at 0.6221 0.2169 0.4329; neighbours 1 Li at 1.83 Å, 2 Mn at 2.08–2.11 Å
Volume 61.9 Å³ per formula unit, formation energy -14.98 eV per formula unit

---

Relaxed crystal structures (±0.03 eV/atom)

### Li2MnF6
Space group C2/c (No. 15), 36 atoms in the conventional cell
Cell: a = 5.060 Å, b = 12.630 Å, c = 7.621 Å, β = 101.64 °
Li ×8 at 0.4774 0.7567 0.9301; neighbours 5 F at 1.88–2.10 Å
Mn ×4 at 0.5000 0.6285 0.2500; neighbours 6 F at 1.71–1.92 Å
F ×8 at 0.7070 0.5368 0.1809; neighbours 1 Mn at 1.71 Å
F ×8 at 0.2801 0.7373 0.3232; neighbours 3 Li at 1.88–2.10 Å, 1 Mn at 1.92 Å
F ×8 at 0.2878 0.6458 0.0294; neighbours 1 Mn at 1.82 Å, 2 Li at 1.89–1.94 Å
Volume 119.3 Å³ per formula unit, formation energy -2.703 eV/atom

### LiMnF3
Space group Pnma (No. 62), 40 atoms in the conventional cell
Cell: a = 11.034 Å, b = 7.113 Å, c = 4.995 Å
Li ×8 at 0.8841 0.5105 0.0879; neighbours 6 F at 1.91–2.10 Å
Mn ×4 at 0.8157 0.7500 0.6272; neighbours 8 F at 2.08–2.55 Å
Mn ×4 at 0.9214 0.2500 0.5631; neighbours 8 F at 2.08–2.45 Å
F ×8 at 0.9619 0.5655 0.7374; neighbours 2 Li at 1.98 Å, 3 Mn at 2.15–2.45 Å
F ×4 at 0.9042 0.7500 0.2541; neighbours 2 Li at 1.91 Å, 2 Mn at 2.10–2.13 Å
F ×4 at 0.8553 0.2500 0.9536; neighbours 2 Li at 2.00 Å, 2 Mn at 2.08 Å
F ×8 at 0.7832 0.4311 0.4041; neighbours 2 Li at 2.01–2.10 Å, 3 Mn at 2.15–2.55 Å
Volume 49.0 Å³ per formula unit, formation energy -3.035 eV/atom